# Relaxed crystal structure (computed, ±0.03 eV per atom)

Li3NbOF6
Space group P2_12_12_1 (No. 19), 44 atoms in the conventional cell
Cell: a = 5.087 Å, b = 5.154 Å, c = 16.995 Å
Li ×4 at 0.2336 0.4627 0.2549; neighbours 5 F at 1.94–2.22 Å, 1 O at 2.27 Å
Li ×4 at 0.7669 0.5043 0.1477; neighbours 4 F at 1.86–2.12 Å, 1 O at 2.07 Å
Li ×4 at 0.2354 0.4969 0.5130; neighbours 5 F at 1.93–2.21 Å
Nb ×4 at 0.7737 0.4990 0.8724; neighbours 1 O at 1.73 Å, 6 F at 1.99–2.10 Å
O ×4 at 0.3867 0.2852 0.6512; neighbours 1 Nb at 1.73 Å, 2 Li at 2.07–2.27 Å
F ×4 at 0.4973 0.2812 0.8089; neighbours 3 Li at 1.99–2.05 Å, 1 Nb at 2.10 Å
F ×4 at 0.4688 0.3496 0.1055; neighbours 2 Li at 1.86–2.04 Å, 1 Nb at 2.09 Å
F ×4 at 0.5290 0.3358 0.9491; neighbours 2 Li at 1.93–2.21 Å, 1 Nb at 1.99 Å
F ×4 at 0.3620 0.3652 0.3628; neighbours 2 Li at 1.98–2.01 Å, 1 Nb at 1.99 Å
F ×4 at 0.6142 0.3658 0.4794; neighbours 2 Li at 1.97–2.12 Å, 1 Nb at 2.03 Å
F ×4 at 0.9015 0.4311 0.7599; neighbours 3 Li at 1.94–2.22 Å, 1 Nb at 2.05 Å
Volume 111.4 Å³ per formula unit, formation energy -34.69 eV per formula unit